## Relaxed crystal structures (calculated, from a machine-learned potential, ±1.2 kcal/mol per atom)

### NaCr2S4
Space group Pmn2_1 (No. 31), 28 atoms in the conventional cell
Cell: a = 6.705 Å, b = 5.889 Å, c = 13.779 Å
Na ×2 at 0.0000 0.8483 0.0013; neighbours 6 S at 2.78–2.90 Å
Na ×2 at 0.0000 0.5102 0.4975; neighbours 6 S at 2.83–2.88 Å
Cr ×2 at 0.0000 0.5135 0.7505; neighbours 6 S at 2.36–2.39 Å
Cr ×2 at 0.0000 0.4889 0.2492; neighbours 6 S at 2.36–2.39 Å
Cr ×4 at 0.2357 0.0123 0.7503; neighbours 6 S at 2.34–2.39 Å
S ×4 at 0.2492 0.3436 0.6516; neighbours 3 Cr at 2.37 Å, 2 Na at 2.87–2.90 Å
S ×4 at 0.7492 0.3192 0.3485; neighbours 3 Cr at 2.36–2.39 Å, 2 Na at 2.86–2.88 Å
S ×2 at 0.0000 0.1883 0.8519; neighbours 3 Cr at 2.35–2.37 Å, 1 Na at 2.87 Å
S ×2 at 0.0000 0.1508 0.1566; neighbours 3 Cr at 2.36–2.39 Å, 1 Na at 2.78 Å
S ×2 at 0.0000 0.8409 0.6485; neighbours 3 Cr at 2.34–2.39 Å, 1 Na at 2.85 Å
S ×2 at 0.0000 0.8275 0.3436; neighbours 3 Cr at 2.38 Å, 1 Na at 2.83 Å
Volume 136.0 Å³ per formula unit, formation energy -151 kcal/mol

### Na2Sc3Ta5P12O48
Space group P1 (No. 1), 210 atoms in the conventional cell
Cell: a = 8.675 Å, b = 15.039 Å, c = 22.232 Å, α = 89.96 °, β = 89.96 °, γ = 89.98 °
Na: neighbours 6 O at 2.33–2.81 Å
Sc: neighbours 6 O at 2.00–2.11 Å
Ta: neighbours 6 O at 1.89–2.05 Å
P: neighbours 4 O at 1.48–1.60 Å
O: neighbours 1 P at 1.48–1.60 Å, 0 to 1 Sc at 2.00–2.11 Å, 0 to 1 Ta at 1.89–2.05 Å, 0 to 1 Na at 2.33–2.81 Å
Volume 966.8 Å³ per formula unit, formation energy -4669 kcal/mol

### Li4Mn3FeB4O12
Space group P-1 (No. 2), 48 atoms in the conventional cell
Cell: a = 5.169 Å, b = 5.872 Å, c = 15.946 Å, α = 81.18 °, β = 88.97 °, γ = 89.38 °
Li ×2 at 0.8444 0.8225 0.1357; neighbours 4 O at 1.91–2.03 Å
Li ×2 at 0.6546 0.9321 0.6117; neighbours 4 O at 1.89–2.02 Å
Li ×2 at 0.6532 0.4396 0.1088; neighbours 4 O at 1.89–2.00 Å
Li ×2 at 0.8456 0.3157 0.6400; neighbours 4 O at 1.89–2.02 Å
Mn ×2 at 0.6713 0.0252 0.7914; neighbours 5 O at 2.06–2.31 Å
Mn ×2 at 0.1710 0.7797 0.5403; neighbours 5 O at 2.07–2.29 Å
Mn ×2 at 0.6708 0.5330 0.2888; neighbours 5 O at 2.06–2.30 Å
Fe ×2 at 0.1615 0.2810 0.0408; neighbours 5 O at 1.97–2.33 Å
B ×2 at 0.3275 0.7914 0.0446; neighbours 3 O at 1.37–1.39 Å
B ×2 at 0.8282 0.0385 0.2959; neighbours 3 O at 1.37–1.39 Å
B ×2 at 0.8300 0.5314 0.7998; neighbours 3 O at 1.37–1.39 Å
B ×2 at 0.3288 0.2854 0.5476; neighbours 3 O at 1.37–1.39 Å
O ×2 at 0.5881 0.7673 0.0565; neighbours 1 B at 1.37 Å, 2 Li at 1.91–2.00 Å, 1 Fe at 2.05 Å
O ×2 at 0.1786 0.9241 0.0923; neighbours 1 B at 1.39 Å, 1 Li at 1.92 Å, 1 Mn at 2.09 Å, 1 Fe at 2.13 Å
O ×2 at 0.7133 0.9192 0.2384; neighbours 1 B at 1.38 Å, 1 Li at 1.92 Å, 2 Mn at 2.06–2.30 Å
O ×2 at 0.7862 0.8346 0.5097; neighbours 1 B at 1.38 Å, 1 Li at 1.92 Å, 2 Mn at 2.07–2.29 Å
O ×2 at 0.3249 0.8284 0.6575; neighbours 1 B at 1.39 Å, 1 Li at 1.91 Å, 2 Mn at 2.11–2.16 Å
O ×2 at 0.0882 0.0176 0.3106; neighbours 1 B at 1.37 Å, 2 Li at 1.89–2.02 Å, 1 Mn at 2.07 Å
O ×2 at 0.7948 0.3285 0.0117; neighbours 1 B at 1.39 Å, 1 Li at 1.90 Å, 2 Fe at 1.97–2.33 Å
O ×2 at 0.3215 0.3355 0.1529; neighbours 1 B at 1.39 Å, 1 Li at 1.91 Å, 1 Fe at 2.05 Å, 1 Mn at 2.17 Å
O ×2 at 0.0904 0.5109 0.8133; neighbours 1 B at 1.37 Å, 2 Li at 1.89–2.03 Å, 1 Mn at 2.07 Å
O ×2 at 0.5889 0.2652 0.5621; neighbours 1 B at 1.37 Å, 2 Li at 1.89–2.02 Å, 1 Mn at 2.08 Å
O ×2 at 0.1755 0.4187 0.5940; neighbours 1 B at 1.39 Å, 1 Li at 1.91 Å, 2 Mn at 2.10–2.16 Å
O ×2 at 0.7132 0.4139 0.7421; neighbours 1 B at 1.38 Å, 1 Li at 1.92 Å, 2 Mn at 2.06–2.31 Å
Volume 239.1 Å³ per formula unit, formation energy -1342 kcal/mol

### Ag2MgCo6H4P6O24
Space group P1 (No. 1), 43 atoms in the conventional cell
Cell: a = 6.578 Å, b = 8.593 Å, c = 8.628 Å, α = 91.35 °, β = 107.58 °, γ = 106.03 °
Mg ×1 at 0.1160 0.6261 0.3981; neighbours 5 O at 1.96–2.23 Å
Co ×1 at 0.2692 0.7990 0.1855; neighbours 5 O at 2.10–2.52 Å
Co ×1 at 0.6326 0.5530 0.8820; neighbours 6 O at 2.02–2.22 Å
Co ×1 at 0.1030 0.9099 0.5478; neighbours 6 O at 2.03–2.43 Å, 1 Co at 2.58 Å
Co ×1 at 0.3758 0.4535 0.1176; neighbours 6 O at 2.04–2.15 Å
Co ×1 at 0.8905 0.1219 0.4650; neighbours 6 O at 2.11–2.33 Å, 1 Co at 2.58 Å
Co ×1 at 0.7572 0.2258 0.7850; neighbours 6 O at 2.11–2.19 Å
Ag ×1 at 0.2769 0.4123 0.5677; neighbours 7 O at 2.36–2.74 Å
Ag ×1 at 0.7089 0.5438 0.4784; neighbours 3 O at 2.21–2.41 Å
P ×1 at 0.2566 0.1840 0.8260; neighbours 4 O at 1.53–1.56 Å
P ×1 at 0.7454 0.8074 0.1833; neighbours 4 O at 1.52–1.59 Å
P ×1 at 0.4029 0.1733 0.3890; neighbours 4 O at 1.52–1.58 Å
P ×1 at 0.1025 0.6008 0.8111; neighbours 4 O at 1.52–1.57 Å
P ×1 at 0.5965 0.8341 0.6142; neighbours 4 O at 1.51–1.59 Å
P ×1 at 0.8890 0.3861 0.1590; neighbours 4 O at 1.52–1.57 Å
H ×1 at 0.3233 0.1153 0.1290; neighbours 1 O at 1.04 Å
H ×1 at 0.1820 0.8697 0.8692; neighbours 1 O at 1.04 Å
H ×1 at 0.6885 0.9038 0.8739; neighbours 1 O at 1.01 Å
H ×1 at 0.7932 0.0698 0.1417; neighbours 1 O at 1.00 Å
O ×1 at 0.3008 0.5369 0.8844; neighbours 1 P at 1.52 Å, 2 Co at 2.11–2.16 Å
O ×1 at 0.1362 0.7612 0.9186; neighbours 1 H at 1.04 Å, 1 P at 1.57 Å, 1 Co at 2.18 Å
O ×1 at 0.6528 0.9590 0.7713; neighbours 1 H at 1.01 Å, 1 P at 1.59 Å, 1 Co at 2.19 Å
O ×1 at 0.8468 0.2324 0.0481; neighbours 1 P at 1.52 Å, 1 Co at 2.16 Å
O ×1 at 0.4132 0.3428 0.3333; neighbours 1 P at 1.54 Å, 1 Co at 2.09 Å, 2 Ag at 2.21–2.57 Å
O ×1 at 0.0856 0.6406 0.6341; neighbours 1 P at 1.55 Å, 1 Mg at 2.11 Å, 2 Ag at 2.33–2.74 Å, 1 Co at 2.43 Å
O ×1 at 0.5795 0.6648 0.6706; neighbours 1 P at 1.53 Å, 1 Co at 2.06 Å, 2 Ag at 2.41–2.43 Å
O ×1 at 0.9208 0.3628 0.3428; neighbours 1 P at 1.56 Å, 1 Mg at 2.23 Å, 1 Co at 2.33 Å, 1 Ag at 2.47 Å
O ×1 at 0.2062 0.1200 0.4537; neighbours 1 P at 1.52 Å, 2 Co at 2.03–2.11 Å, 1 Ag at 2.54 Å
O ×1 at 0.3581 0.0552 0.2319; neighbours 1 H at 1.04 Å, 1 P at 1.58 Å, 1 Co at 2.11 Å
O ×1 at 0.7416 0.7866 0.0074; neighbours 1 P at 1.52 Å, 1 Co at 2.09 Å
O ×1 at 0.7624 0.9930 0.2228; neighbours 1 H at 1.00 Å, 1 P at 1.59 Å, 1 Co at 2.15 Å
O ×1 at 0.2783 0.2213 0.0051; neighbours 1 P at 1.53 Å, 1 Co at 2.04 Å
O ×1 at 0.2411 0.0059 0.7886; neighbours 1 P at 1.53 Å, 1 Co at 2.05 Å
O ×1 at 0.5367 0.7024 0.2145; neighbours 1 P at 1.52 Å, 2 Co at 2.10–2.13 Å
O ×1 at 0.9537 0.7798 0.3049; neighbours 1 P at 1.53 Å, 1 Mg at 1.96 Å, 1 Co at 2.16 Å
O ×1 at 0.4654 0.2913 0.7872; neighbours 1 P at 1.56 Å, 2 Co at 2.15–2.22 Å, 1 Ag at 2.36 Å
O ×1 at 0.7817 0.8892 0.5405; neighbours 1 P at 1.51 Å, 2 Co at 2.05–2.12 Å
O ×1 at 0.8817 0.4828 0.8141; neighbours 1 P at 1.53 Å, 2 Co at 2.11 Å
O ×1 at 0.6205 0.1731 0.5177; neighbours 1 P at 1.52 Å, 2 Co at 2.11–2.19 Å
O ×1 at 0.1131 0.5185 0.1717; neighbours 1 P at 1.57 Å, 2 Co at 2.13–2.33 Å, 1 Mg at 2.13 Å
O ×1 at 0.3711 0.8309 0.4923; neighbours 1 P at 1.53 Å, 1 Mg at 2.01 Å, 2 Co at 2.23–2.52 Å
O ×1 at 0.6999 0.4653 0.1013; neighbours 1 P at 1.54 Å, 2 Co at 2.02–2.15 Å
O ×1 at 0.0426 0.2201 0.7180; neighbours 1 P at 1.55 Å, 2 Co at 2.14 Å, 1 Ag at 2.59 Å
Volume 443.8 Å³ per formula unit, formation energy -1812 kcal/mol

### CuCrO3
Space group Pm-3m (No. 221), 5 atoms in the conventional cell
Cell: a = 3.654 Å
Cr ×1 at 0.0000 0.0000 0.0000; neighbours 6 O at 1.83 Å
Cu ×1 at 0.5000 0.5000 0.5000
O ×3 at 0.0000 0.0000 0.5000; neighbours 2 Cr at 1.83 Å
Volume 48.8 Å³ per formula unit, formation energy -123 kcal/mol
Same arrangement of atoms: CdRuO3, NiMoO3, LiRuO3

### NaDy3Ti2Sb2O14
Space group C2/m (No. 12), 44 atoms in the conventional cell
Cell: a = 12.355 Å, b = 7.264 Å, c = 7.123 Å, β = 124.56 °
Na ×2 at 0.0000 0.0000 0.5000; neighbours 8 O at 2.29–2.61 Å
Dy ×2 at 0.5000 0.5000 0.0000; neighbours 8 O at 2.17–2.52 Å
Dy ×4 at 0.7500 0.2500 0.5000; neighbours 8 O at 2.18–2.56 Å
Ti ×2 at 0.0000 0.5000 0.0000; neighbours 6 O at 1.92–1.96 Å
Ti ×2 at 0.0000 0.5000 0.5000; neighbours 6 O at 1.94–1.96 Å
Sb ×4 at 0.2500 0.2500 0.0000; neighbours 6 O at 1.95–1.98 Å
O ×4 at 0.9275 0.5000 0.6799; neighbours 2 Ti at 1.92–1.94 Å, 2 Dy at 2.56 Å
O ×4 at 0.3283 0.5000 0.0722; neighbours 2 Sb at 1.98 Å, 1 Dy at 2.45 Å, 1 Na at 2.54 Å
O ×8 at 0.1236 0.2980 0.0774; neighbours 1 Ti at 1.96 Å, 1 Sb at 1.96 Å, 2 Dy at 2.51–2.52 Å
O ×8 at 0.1302 0.6934 0.6764; neighbours 1 Sb at 1.95 Å, 1 Ti at 1.96 Å, 1 Dy at 2.46 Å, 1 Na at 2.61 Å
O ×4 at 0.6323 0.5000 0.3695; neighbours 3 Dy at 2.17 Å, 1 Na at 2.29 Å
Volume 263.2 Å³ per formula unit, formation energy -1528 kcal/mol